Relaxed crystal structures (calculated, from a machine-learned potential, ±0.03 eV/atom)

CrTi2P3O12
Space group P-1 (No. 2), 36 atoms in the conventional cell
Cell: a = 8.410 Å, b = 8.421 Å, c = 8.583 Å, α = 118.71 °, β = 91.28 °, γ = 118.94 °
Ti ×2; neighbours 6 O at 1.97–2.12 Å
Ti ×2; neighbours 6 O at 1.85–2.08 Å
Cr ×1; neighbours 6 O at 2.10–2.34 Å
Cr ×1; neighbours 6 O at 2.13–2.39 Å
P ×2; neighbours 4 O at 1.50–1.54 Å
P ×2; neighbours 4 O at 1.50–1.55 Å
P ×2; neighbours 4 O at 1.50–1.56 Å
O ×2; neighbours 1 P at 1.54 Å, 1 Ti at 1.85 Å
O ×2; neighbours 1 P at 1.54 Å, 1 Ti at 1.86 Å
O ×2; neighbours 1 P at 1.52 Å, 1 Ti at 2.01 Å, 1 Cr at 2.34 Å
O ×2; neighbours 1 P at 1.54 Å, 1 Ti at 1.85 Å
O ×2; neighbours 1 P at 1.50 Å, 1 Ti at 1.99 Å
O ×2; neighbours 1 P at 1.56 Å, 1 Ti at 2.04 Å, 1 Cr at 2.13 Å
O ×2; neighbours 1 P at 1.54 Å, 1 Ti at 2.12 Å, 1 Cr at 2.13 Å
O ×2; neighbours 1 P at 1.55 Å, 1 Ti at 2.08 Å, 1 Cr at 2.15 Å
O ×2; neighbours 1 P at 1.50 Å, 1 Ti at 1.97 Å
O ×2; neighbours 1 P at 1.53 Å, 1 Ti at 1.96 Å, 1 Cr at 2.39 Å
O ×2; neighbours 1 P at 1.54 Å, 1 Ti at 2.09 Å, 1 Cr at 2.10 Å
O ×2; neighbours 1 P at 1.50 Å, 1 Ti at 1.97 Å
Volume 220.1 Å³ per formula unit, formation energy −2.714 eV/atom

CrTi3P6O24
Space group R3 (No. 146), 102 atoms in the conventional cell
Cell: a = 8.360 Å, c = 21.443 Å
Ti ×3; neighbours 6 O at 1.88–1.94 Å
Ti ×3; neighbours 6 O at 1.90–1.98 Å
Ti ×3; neighbours 6 O at 1.92 Å
Cr ×3; neighbours 6 O at 1.78–1.86 Å
P ×9; neighbours 4 O at 1.51–1.55 Å
P ×9; neighbours 4 O at 1.50–1.59 Å
O ×9; neighbours 1 P at 1.51 Å, 1 Ti at 1.98 Å
O ×9; neighbours 1 P at 1.51 Å, 1 Ti at 1.88 Å
O ×9; neighbours 1 P at 1.53 Å, 1 Ti at 1.90 Å
O ×9; neighbours 1 P at 1.55 Å, 1 Cr at 1.86 Å
O ×9; neighbours 1 P at 1.50 Å, 1 Ti at 1.94 Å
O ×9; neighbours 1 P at 1.59 Å, 1 Cr at 1.78 Å
O ×9; neighbours 1 P at 1.51 Å, 1 Ti at 1.92 Å
O ×9; neighbours 1 P at 1.51 Å, 1 Ti at 1.92 Å
Volume 432.6 Å³ per formula unit, formation energy −2.516 eV/atom